Relaxed crystal structures (computed, from a machine-learned potential, ±0.05 eV per atom)

### Fe2BP3O12
Space group P6_3/m (No. 176), 36 atoms in the conventional cell
Cell: a = 7.984 Å, c = 7.380 Å
Fe ×4 at 0.3333 0.6667 0.9509; neighbours 6 O at 1.92–2.09 Å
B ×2 at 0.0000 0.0000 0.2500; neighbours 3 O at 1.36 Å
P ×6 at 0.6399 0.9550 0.2500; neighbours 4 O at 1.51–1.58 Å
O ×6 at 0.8681 0.0596 0.2500; neighbours 1 B at 1.36 Å, 1 P at 1.58 Å
O ×12 at 0.5670 0.8367 0.0791; neighbours 1 P at 1.51 Å, 1 Fe at 1.92 Å
O ×6 at 0.6024 0.1255 0.2500; neighbours 1 P at 1.53 Å, 2 Fe at 2.09 Å
Volume 203.7 Å³ per formula unit, formation energy -42.34 eV per formula unit

### MoBi3
Space group P2_1/m (No. 11), 16 atoms in the conventional cell
Cell: a = 7.197 Å, b = 4.852 Å, c = 12.180 Å, β = 100.67 °
Bi ×2 at 0.3397 0.7500 0.9757; neighbours 3 Mo at 3.06–3.41 Å, 8 Bi at 3.23–3.47 Å
Bi ×2 at 0.3308 0.2500 0.1780; neighbours 3 Mo at 2.81–3.03 Å, 5 Bi at 3.28–3.47 Å
Bi ×2 at 0.2943 0.7500 0.3581; neighbours 4 Mo at 2.93–3.03 Å, 6 Bi at 3.31–3.45 Å
Bi ×2 at 0.2351 0.2500 0.5433; neighbours 4 Mo at 2.94–3.05 Å, 5 Bi at 3.22–3.39 Å
Bi ×2 at 0.1549 0.7500 0.7018; neighbours 3 Mo at 2.82–3.13 Å, 5 Bi at 3.22–3.36 Å
Bi ×2 at 0.0674 0.2500 0.8718; neighbours 1 Mo at 2.84 Å, 5 Bi at 3.23–3.45 Å
Mo ×2 at 0.4759 0.7500 0.5992; neighbours 8 Bi at 2.81–2.99 Å, 4 Mo at 3.46–3.49 Å
Mo ×2 at 0.4131 0.2500 0.7912; neighbours 10 Bi at 2.84–3.41 Å, 2 Mo at 3.46 Å
Volume 104.5 Å³ per formula unit, formation energy 1.35 eV per formula unit

### Sr3ZnCoO6
Space group C2/c (No. 15), 44 atoms in the conventional cell
Cell: a = 9.108 Å, b = 9.476 Å, c = 6.504 Å, β = 94.01 °
Sr ×4 at 0.0000 0.8847 0.7500; neighbours 8 O at 2.50–2.67 Å
Sr ×8 at 0.8186 0.4329 0.1152; neighbours 8 O at 2.49–2.66 Å
Zn ×4 at 0.5000 0.7507 0.7500; neighbours 6 O at 2.12–2.19 Å
Co ×4 at 0.7500 0.7500 0.0000; neighbours 6 O at 1.89–1.93 Å
O ×8 at 0.6334 0.5916 0.9110; neighbours 1 Co at 1.91 Å, 1 Zn at 2.16 Å, 4 Sr at 2.50–2.66 Å
O ×8 at 0.5661 0.8445 0.0376; neighbours 1 Co at 1.93 Å, 1 Zn at 2.12 Å, 4 Sr at 2.49–2.67 Å
O ×8 at 0.7295 0.8139 0.7250; neighbours 1 Co at 1.89 Å, 1 Zn at 2.19 Å, 4 Sr at 2.49–2.66 Å
Volume 140.0 Å³ per formula unit, formation energy -26.24 eV per formula unit

### LaH6N3S3O9
Space group P1 (No. 1), 44 atoms in the conventional cell
Cell: a = 5.832 Å, b = 9.639 Å, c = 9.763 Å, α = 119.30 °, β = 90.20 °, γ = 92.26 °
La ×1 at 0.7498 0.3324 0.6743; neighbours 9 O at 2.49–2.59 Å
La ×1 at 0.2507 0.6675 0.3275; neighbours 9 O at 2.48–2.62 Å
H ×1 at 0.3874 0.1564 0.2367; neighbours 1 N at 1.02 Å
H ×1 at 0.2080 0.2904 0.3541; neighbours 1 N at 1.02 Å
H ×1 at 0.2976 0.0585 0.7390; neighbours 1 N at 1.02 Å
H ×1 at 0.0736 0.0806 0.8487; neighbours 1 N at 1.02 Å
H ×1 at 0.8776 0.1895 0.1118; neighbours 1 N at 1.02 Å
H ×1 at 0.6999 0.2872 0.0559; neighbours 1 N at 1.02 Å
H ×1 at 0.2858 0.6873 0.9437; neighbours 1 N at 1.02 Å
H ×1 at 0.1335 0.8087 0.9079; neighbours 1 N at 1.02 Å
H ×1 at 0.6426 0.9118 0.0846; neighbours 1 N at 1.02 Å
H ×1 at 0.7910 0.9519 0.2485; neighbours 1 N at 1.02 Å
H ×1 at 0.8062 0.7193 0.6633; neighbours 1 N at 1.02 Å
H ×1 at 0.6121 0.8490 0.7686; neighbours 1 N at 1.02 Å
S ×1 at 0.2258 0.0925 0.4059; neighbours 3 O at 1.45 Å, 1 N at 1.64 Å
S ×1 at 0.2629 0.3084 0.9151; neighbours 3 O at 1.45 Å, 1 N at 1.64 Å
S ×1 at 0.2584 0.6073 0.6899; neighbours 3 O at 1.45 Å, 1 N at 1.64 Å
S ×1 at 0.7372 0.3937 0.3155; neighbours 3 O at 1.45 Å, 1 N at 1.64 Å
S ×1 at 0.7382 0.6926 0.0825; neighbours 3 O at 1.45–1.46 Å, 1 N at 1.63 Å
S ×1 at 0.7747 0.9077 0.5979; neighbours 3 O at 1.45 Å, 1 N at 1.64 Å
N ×1 at 0.2348 0.1718 0.2911; neighbours 2 H at 1.02 Å, 1 S at 1.64 Å
N ×1 at 0.2404 0.1164 0.8509; neighbours 2 H at 1.02 Å, 1 S at 1.64 Å
N ×1 at 0.7289 0.2477 0.1337; neighbours 2 H at 1.02 Å, 1 S at 1.64 Å
N ×1 at 0.2743 0.7416 0.8770; neighbours 2 H at 1.02 Å, 1 S at 1.64 Å
N ×1 at 0.7745 0.8800 0.1301; neighbours 2 H at 1.02 Å, 1 S at 1.63 Å
N ×1 at 0.7691 0.8365 0.7199; neighbours 2 H at 1.02 Å, 1 S at 1.64 Å
O ×1 at 0.9992 0.1287 0.4725; neighbours 1 S at 1.45 Å, 1 La at 2.51 Å
O ×1 at 0.4055 0.1608 0.5283; neighbours 1 S at 1.46 Å, 1 La at 2.49 Å
O ×1 at 0.7247 0.3115 0.4058; neighbours 1 S at 1.45 Å, 1 La at 2.53 Å
O ×1 at 0.7563 0.0778 0.7003; neighbours 1 S at 1.45 Å, 1 La at 2.59 Å
O ×1 at 0.4507 0.5089 0.6674; neighbours 1 S at 1.45 Å, 1 La at 2.51 Å
O ×1 at 0.0398 0.5161 0.6502; neighbours 1 S at 1.46 Å, 1 La at 2.50 Å
O ×1 at 0.5003 0.3354 0.8854; neighbours 1 S at 1.46 Å, 1 La at 2.52 Å
O ×1 at 0.1023 0.3536 0.8307; neighbours 1 S at 1.46 Å, 1 La at 2.50 Å
O ×1 at 0.2122 0.3825 0.0805; neighbours 1 S at 1.45 Å, 1 La at 2.62 Å
O ×1 at 0.7678 0.6081 0.9145; neighbours 1 S at 1.45 Å, 1 La at 2.54 Å
O ×1 at 0.9141 0.6650 0.1700; neighbours 1 S at 1.45 Å, 1 La at 2.48 Å
O ×1 at 0.5080 0.6612 0.1226; neighbours 1 S at 1.46 Å, 1 La at 2.48 Å
O ×1 at 0.9486 0.4917 0.3512; neighbours 1 S at 1.45 Å, 1 La at 2.49 Å
O ×1 at 0.5364 0.4823 0.3281; neighbours 1 S at 1.45 Å, 1 La at 2.49 Å
O ×1 at 0.2546 0.9245 0.3019; neighbours 1 S at 1.45 Å, 1 La at 2.61 Å
O ×1 at 0.2789 0.6989 0.6087; neighbours 1 S at 1.45 Å, 1 La at 2.62 Å
O ×1 at 0.5856 0.8418 0.4832; neighbours 1 S at 1.45 Å, 1 La at 2.48 Å
O ×1 at 0.9953 0.8645 0.5248; neighbours 1 S at 1.45 Å, 1 La at 2.49 Å
Volume 239.0 Å³ per formula unit, formation energy -28.87 eV per formula unit